## Lowest-energy products of mixtures of solids, 0 K (computed, machine-learned potential)

AcBr3 + 3 K -> Ac + 3 KBr
Formation energies (kcal/mol): AcBr3 −219.99; K 0.00; Ac 0.00; KBr −92.48.
ΔE = 1×(0.00) + 3×(−92.48) − 1×(−219.99) − 3×(0.00) ≈ −57 ± 3 kcal/mol

FeCl2 + AlCl3: no products of lower energy found

WSe2 + SnSe: no products of lower energy found

CuS + 2 Li → Cu + Li2S   -393 ± 13 kJ/mol
Er2Te3 + Lu2Te3: no products of lower energy found